# Relaxed crystal structures (calculated, ±0.07 eV/atom)

K2TlAsF6
Space group Fm-3m (No. 225), 40 atoms in the conventional cell
Cell: a = 9.196 Å
K ×8 at 0.2500 0.2500 0.2500
Tl ×4 at 0.0000 0.0000 0.0000
As ×4 at 0.0000 0.5000 0.0000
F ×24 at 0.7206 0.0000 0.0000
Volume 194.4 Å³ per formula unit, formation energy -2.282 eV/atom

---

LiHS
Space group Pmc2_1 (No. 26), 12 atoms in the conventional cell
Cell: a = 6.074 Å, b = 3.892 Å, c = 7.779 Å
Li ×4 at 0.7500 0.9991 0.2481
H ×2 at 0.5000 0.5041 0.9356
H ×2 at 0.0000 0.3787 0.4985
S ×2 at 0.5000 0.5004 0.7632
S ×2 at 0.0000 0.0341 0.4992
Volume 46.0 Å³ per formula unit, formation energy -0.901 eV/atom

---

Cs4U3Mo3O20
Space group P1 (No. 1), 30 atoms in the conventional cell
Cell: a = 7.501 Å, b = 7.863 Å, c = 9.733 Å, α = 79.52 °, β = 81.71 °, γ = 87.87 °
Cs ×1 at 0.3539 0.2754 0.7505
Cs ×1 at 0.4842 0.7869 0.0398
Cs ×1 at 0.4804 0.2542 0.2708
Cs ×1 at 0.6889 0.7156 0.5083
U ×1 at 0.9826 0.5336 0.1572
U ×1 at 0.9771 0.0201 0.1476
U ×1 at 0.0159 0.8532 0.8006
Mo ×1 at 0.8506 0.3464 0.8835
Mo ×1 at 0.2039 0.7242 0.4403
Mo ×1 at 0.9128 0.1987 0.5030
O ×1 at 0.7403 0.9630 0.1943
O ×1 at 0.9684 0.5427 0.9028
O ×1 at 0.6815 0.1891 0.5514
O ×1 at 0.0565 0.7265 0.6024
O ×1 at 0.0521 0.1025 0.6322
O ×1 at 0.9836 0.4018 0.3982
O ×1 at 0.7460 0.5805 0.2110
O ×1 at 0.0065 0.8008 0.0298
O ×1 at 0.2157 0.0739 0.1055
O ×1 at 0.8636 0.3802 0.7006
O ×1 at 0.9523 0.1234 0.9064
O ×1 at 0.3509 0.8942 0.4101
O ×1 at 0.8929 0.2917 0.1134
O ×1 at 0.6215 0.3529 0.9398
O ×1 at 0.2207 0.4860 0.1149
O ×1 at 0.7763 0.8553 0.7910
O ×1 at 0.2587 0.8569 0.7931
O ×1 at 0.0749 0.7435 0.2914
O ×1 at 0.3386 0.5394 0.4594
O ×1 at 0.9571 0.0524 0.3827
Volume 558.6 Å³ per formula unit, formation energy -2.665 eV/atom

---

XeHF7
Space group R-3 (No. 148), 162 atoms in the conventional cell
Cell: a = 15.221 Å, c = 12.544 Å
H ×18 at 0.2178 0.7932 0.7283
Xe ×18 at 0.0358 0.8221 0.6911
F ×18 at 0.0836 0.2374 0.6128
F ×18 at 0.0948 0.2395 0.2542
F ×18 at 0.8327 0.2511 0.3195
F ×18 at 0.1056 0.9788 0.4018
F ×18 at 0.2637 0.9799 0.4129
F ×18 at 0.5419 0.9367 0.5107
F ×18 at 0.8792 0.9421 0.7653
Volume 139.8 Å³ per formula unit, formation energy -0.729 eV/atom

---

U4Ni11Ga20
Space group C2/m (No. 12), 70 atoms in the conventional cell
Cell: a = 20.586 Å, b = 4.096 Å, c = 15.174 Å, β = 124.73 °
U ×4 at 0.6187 0.5000 0.3326
U ×4 at 0.7267 0.5000 0.8222
Ga ×4 at 0.5646 0.5000 0.7960
Ga ×4 at 0.2981 0.0000 0.4978
Ga ×4 at 0.6010 0.0000 0.9958
Ga ×4 at 0.2510 0.0000 0.2964
Ga ×4 at 0.3904 0.5000 0.4501
Ga ×4 at 0.1279 0.5000 0.1947
Ga ×4 at 0.4586 0.0000 0.6206
Ga ×4 at 0.4946 0.5000 0.9104
Ga ×4 at 0.8021 0.0000 0.9974
Ga ×4 at 0.6091 0.0000 0.6905
Ni ×4 at 0.1329 0.0000 0.1045
Ni ×4 at 0.5053 0.0000 0.1906
Ni ×4 at 0.4755 0.5000 0.3874
Ni ×2 at 0.5000 0.0000 0.5000
Ni ×4 at 0.6548 0.0000 0.8861
Ni ×4 at 0.7471 0.5000 0.6137
Volume 525.7 Å³ per formula unit, formation energy -0.488 eV/atom

---

CaNiBiP2O9
Space group Pnma (No. 62), 56 atoms in the conventional cell
Cell: a = 14.591 Å, b = 6.690 Å, c = 7.245 Å
Ca ×4 at 0.7951 0.2500 0.3955
Ni ×4 at 0.0000 0.0000 0.5000
Bi ×4 at 0.8827 0.2500 0.8636
P ×4 at 0.9200 0.7500 0.8604
P ×4 at 0.6821 0.2500 0.8838
O ×8 at 0.3745 0.5585 0.1123
O ×4 at 0.4822 0.7500 0.8083
O ×4 at 0.9354 0.2500 0.6041
O ×4 at 0.7457 0.2500 0.7115
O ×8 at 0.3522 0.9275 0.6407
O ×4 at 0.2526 0.2500 0.4512
O ×4 at 0.5268 0.2500 0.5409
Volume 176.8 Å³ per formula unit, formation energy -2.199 eV/atom

---

# Relaxed crystal structures (±5 kJ/mol per atom)

Na6ZnSi2Ge3P4O24
Space group P1 (No. 1), 40 atoms in the conventional cell
Cell: a = 8.556 Å, b = 8.565 Å, c = 8.595 Å, α = 60.21 °, β = 89.83 °, γ = 60.32 °
Na ×1 at 0.0050 0.4894 0.0047
Na ×1 at 0.5097 0.4856 0.5124
Na ×1 at 0.3894 0.3524 0.2414
Na ×1 at 0.6314 0.6116 0.7652
Na ×1 at 0.2639 0.3659 0.7676
Na ×1 at 0.7518 0.6559 0.2356
Zn ×1 at 0.6497 0.1940 0.9486
Si ×1 at 0.4502 0.9992 0.2502
Si ×1 at 0.5419 0.9951 0.7458
Ge ×1 at 0.1445 0.2085 0.4402
Ge ×1 at 0.3572 0.7902 0.0585
Ge ×1 at 0.8531 0.7915 0.5596
P ×1 at 0.0514 0.7026 0.2595
P ×1 at 0.9663 0.2928 0.7380
P ×1 at 0.7540 0.2917 0.2449
P ×1 at 0.2262 0.7343 0.7491
O ×1 at 0.2582 0.1263 0.2927
O ×1 at 0.5725 0.4710 0.2472
O ×1 at 0.7313 0.8293 0.7244
O ×1 at 0.3942 0.5824 0.7214
O ×1 at 0.0371 0.6774 0.4499
O ×1 at 0.8677 0.8888 0.1042
O ×1 at 0.9861 0.3458 0.5434
O ×1 at 0.1522 0.0833 0.8973
O ×1 at 0.9104 0.3267 0.2691
O ×1 at 0.4457 0.8274 0.2210
O ×1 at 0.0691 0.6958 0.7418
O ×1 at 0.5497 0.1668 0.7618
O ×1 at 0.7919 0.0748 0.4106
O ×1 at 0.4500 0.1913 0.0726
O ×1 at 0.1447 0.9718 0.6007
O ×1 at 0.5205 0.8160 0.9281
O ×1 at 0.7251 0.3181 0.0595
O ×1 at 0.6535 0.8333 0.4255
O ×1 at 0.2777 0.6885 0.9474
O ×1 at 0.3605 0.1384 0.5626
O ×1 at 0.0895 0.5009 0.2644
O ×1 at 0.2275 0.7070 0.2348
O ×1 at 0.9501 0.4779 0.7469
O ×1 at 0.7889 0.3005 0.7514
Volume 449.5 Å³ per formula unit, formation energy -9332 kJ/mol

---

LaH6CO7
Space group P2_1/c (No. 14), 60 atoms in the conventional cell
Cell: a = 6.309 Å, b = 7.528 Å, c = 14.559 Å, β = 98.96 °
La ×4 at 0.3494 0.0835 0.7789
H ×4 at 0.6606 0.0043 0.5860
H ×4 at 0.7389 0.0101 0.4901
H ×4 at 0.9950 0.1245 0.5909
H ×4 at 0.1882 0.2601 0.5939
H ×4 at 0.9226 0.0702 0.8552
H ×4 at 0.8226 0.9949 0.7605
C ×4 at 0.3957 0.0447 0.0102
O ×4 at 0.2679 0.1016 0.9427
O ×4 at 0.6284 0.9464 0.9059
O ×4 at 0.5874 0.9086 0.6961
O ×4 at 0.3892 0.8051 0.7094
O ×4 at 0.7340 0.0786 0.5460
O ×4 at 0.1491 0.1425 0.6137
O ×4 at 0.9555 0.0440 0.7941
Volume 170.7 Å³ per formula unit, formation energy -2142 kJ/mol